Bond lengths by coordination number (calculated, from a machine-learned potential)

| bond | neighbours | average length, median (Å) | average length, middle 80% (Å) | crystals | example |
| --- | --- | --- | --- | --- | --- |
| Zn(II)–Cl | 4 | 2.27 | 2.26–2.28 | 20 | BaZnCl4 |

Polymorphs of NaZn4H6SClO16 (±4 kcal/mol)

1) P1, 358.9 Å³ per formula unit, relative energy 61.5 kcal/mol; a = 8.232 Å, b = 8.257 Å, c = 12.700 Å, α = 94.2 °, β = 102.1 °, γ = 119.6 °
   Na: 5 to 6 O at 2.32–2.98 Å, 1 Cl at 2.62–2.65 Å
   Zn: 3 to 6 O at 1.96–2.34 Å, 0 to 1 Cl at 2.26 Å
   H: 1 O at 0.96 Å
   S: 4 O at 1.46–1.51 Å
   Cl: 1 Zn at 2.26 Å, 1 Na at 2.62–2.65 Å
   O: 0 to 1 H at 0.96 Å, 0 to 3 Zn at 1.96–2.34 Å, 0 to 1 S at 1.46–1.51 Å, 0 to 2 Na at 2.32–2.98 Å, 0 to 2 O at 1.25–1.28 Å
2) P-1, 369.2 Å³ per formula unit, relative energy 0.0 kcal/mol; a = 8.253 Å, b = 8.270 Å, c = 12.488 Å, α = 89.0 °, β = 87.1 °, γ = 60.2 °
   Na: 4 O at 2.33–2.61 Å, 1 Cl at 2.60 Å
   Zn: 3 to 6 O at 1.96–2.31 Å, 0 to 1 Cl at 2.27 Å
   H: 1 O at 0.96–0.98 Å
   S: 4 O at 1.45–1.51 Å
   Cl: 1 Zn at 2.27 Å, 1 Na at 2.60 Å
   O: 0 to 1 H at 0.96–0.98 Å, 0 to 3 Zn at 1.96–2.31 Å, 0 to 1 S at 1.45–1.51 Å, 0 to 1 Na at 2.33–2.61 Å, 0 to 1 O at 1.20 Å